## Relaxed crystal structure (calculated, from a machine-learned potential, ±0.03 eV/atom)

Na3ZnAlP2SO12
Space group Cc (No. 9), 80 atoms in the conventional cell
Cell: a = 14.760 Å, b = 8.702 Å, c = 8.714 Å, β = 125.40 °
Na ×4 at 0.1726 0.4350 0.1050; neighbours 8 O at 2.35–2.78 Å
Na ×4 at 0.3167 0.9263 0.3805; neighbours 7 O at 2.26–2.74 Å
Na ×4 at 0.2325 0.2362 0.4767; neighbours 6 O at 2.26–2.60 Å
Al ×4 at 0.3980 0.2421 0.3564; neighbours 6 O at 1.84–2.10 Å
Zn ×4 at 0.6028 0.7462 0.6510; neighbours 6 O at 1.95–2.26 Å
P ×4 at 0.4974 0.0453 0.7420; neighbours 4 O at 1.51–1.55 Å
P ×4 at 0.1504 0.1066 0.0377; neighbours 4 O at 1.51–1.57 Å
S ×4 at 0.8569 0.0821 0.4749; neighbours 4 O at 1.43–1.48 Å
O ×4 at 0.5775 0.9533 0.7220; neighbours 1 P at 1.52 Å, 1 Zn at 2.01 Å, 2 Na at 2.37–2.78 Å
O ×4 at 0.4675 0.6238 0.5399; neighbours 1 S at 1.43 Å, 1 Zn at 1.95 Å
O ×4 at 0.6742 0.6413 0.8949; neighbours 1 P at 1.51 Å, 1 Zn at 1.97 Å, 1 Na at 2.26 Å
O ×4 at 0.4224 0.0652 0.2627; neighbours 1 P at 1.55 Å, 1 Al at 1.87 Å, 2 Na at 2.61–2.74 Å
O ×4 at 0.5394 0.3205 0.4801; neighbours 1 P at 1.55 Å, 1 Al at 1.84 Å, 1 Na at 2.74 Å
O ×4 at 0.3366 0.3805 0.1184; neighbours 1 S at 1.48 Å, 1 Al at 2.10 Å, 1 Na at 2.40 Å
O ×4 at 0.5673 0.8517 0.4121; neighbours 1 P at 1.51 Å, 1 Zn at 2.05 Å, 2 Na at 2.38 Å
O ×4 at 0.1611 0.0650 0.5750; neighbours 1 P at 1.52 Å, 1 Zn at 2.08 Å, 2 Na at 2.26–2.30 Å
O ×4 at 0.7777 0.8377 0.7953; neighbours 1 S at 1.48 Å, 1 Zn at 2.26 Å, 3 Na at 2.38–2.60 Å
O ×4 at 0.4164 0.1380 0.5615; neighbours 1 P at 1.54 Å, 1 Al at 1.88 Å, 2 Na at 2.31–2.52 Å
O ×4 at 0.8399 0.9146 0.4376; neighbours 1 S at 1.48 Å, 1 Al at 2.05 Å, 2 Na at 2.38–2.50 Å
O ×4 at 0.2427 0.1880 0.2263; neighbours 1 P at 1.57 Å, 1 Al at 1.94 Å, 3 Na at 2.31–2.55 Å
Volume 228.1 Å³ per formula unit, formation energy -2.418 eV/atom